Crystal structures (calculated, ±0.05 eV per atom)

### Li10Zn7P8S32
Space group P2_1 (No. 4), 114 atoms in the conventional cell
Cell: a = 11.407 Å, b = 9.023 Å, c = 22.812 Å, β = 90.05 °
Li ×2 at 0.8823 0.7439 0.0581; neighbours 4 S at 2.51–2.65 Å
Li ×2 at 0.6244 0.0008 0.0624; neighbours 4 S at 2.37–2.39 Å
Li ×2 at 0.6267 0.9998 0.8140; neighbours 4 S at 2.37–2.42 Å
Li ×2 at 0.6253 0.0006 0.5626; neighbours 4 S at 2.40 Å
Li ×2 at 0.6251 0.0004 0.3125; neighbours 4 S at 2.40 Å
Li ×2 at 0.1273 0.9971 0.0640; neighbours 4 S at 2.36–2.40 Å
Li ×2 at 0.1228 0.9943 0.8096; neighbours 4 S at 2.35–2.43 Å
Li ×2 at 0.1255 0.0023 0.5619; neighbours 4 S at 2.40 Å
Li ×2 at 0.8772 0.5048 0.6855; neighbours 4 S at 2.37–2.39 Å
Li ×2 at 0.8702 0.0012 0.9353; neighbours 4 S at 2.34–2.38 Å
Zn ×2 at 0.3747 0.9993 0.1878; neighbours 4 S at 2.34–2.36 Å
Zn ×2 at 0.3763 0.9905 0.9383; neighbours 4 S at 2.32–2.38 Å
Zn ×2 at 0.3757 0.0010 0.6868; neighbours 4 S at 2.34 Å
Zn ×2 at 0.3751 0.0006 0.4375; neighbours 4 S at 2.34 Å
Zn ×2 at 0.8732 0.0074 0.1893; neighbours 4 S at 2.32–2.36 Å
Zn ×2 at 0.8756 0.0004 0.6874; neighbours 4 S at 2.34 Å
Zn ×2 at 0.8747 0.9994 0.4381; neighbours 4 S at 2.34 Å
P ×2 at 0.6258 0.7508 0.1878; neighbours 4 S at 2.03–2.07 Å
P ×2 at 0.6243 0.7447 0.9399; neighbours 4 S at 2.03 Å
P ×2 at 0.6251 0.7510 0.6874; neighbours 4 S at 2.04 Å
P ×2 at 0.6246 0.7506 0.4377; neighbours 4 S at 2.04 Å
P ×2 at 0.1282 0.7500 0.1889; neighbours 4 S at 2.00–2.08 Å
P ×2 at 0.1219 0.7519 0.9346; neighbours 4 S at 2.00–2.06 Å
P ×2 at 0.1261 0.7514 0.6861; neighbours 4 S at 2.04 Å
P ×2 at 0.1250 0.7505 0.4376; neighbours 4 S at 2.04 Å
S ×2 at 0.2333 0.6423 0.1335; neighbours 1 P at 2.00 Å, 2 Li at 2.34–2.37 Å
S ×2 at 0.2336 0.6340 0.8815; neighbours 1 P at 2.06 Å, 1 Zn at 2.32 Å, 1 Li at 2.39 Å
S ×2 at 0.2331 0.6356 0.6308; neighbours 1 P at 2.04 Å, 1 Zn at 2.34 Å, 1 Li at 2.40 Å
S ×2 at 0.2320 0.6362 0.3819; neighbours 1 P at 2.04 Å, 1 Zn at 2.35 Å, 1 Li at 2.40 Å
S ×2 at 0.7315 0.6262 0.1329; neighbours 1 P at 2.07 Å, 1 Zn at 2.38 Å, 2 Li at 2.43–2.65 Å
S ×2 at 0.7307 0.6321 0.8832; neighbours 1 P at 2.04 Å, 1 Zn at 2.34 Å, 1 Li at 2.36 Å
S ×2 at 0.4843 0.1302 0.0054; neighbours 1 P at 2.04 Å, 1 Zn at 2.33 Å, 1 Li at 2.37 Å
S ×2 at 0.7321 0.6381 0.6311; neighbours 1 P at 2.04 Å, 1 Zn at 2.34 Å, 1 Li at 2.39 Å
S ×2 at 0.4813 0.1338 0.7578; neighbours 1 P at 2.04 Å, 1 Zn at 2.35 Å, 1 Li at 2.42 Å
S ×2 at 0.7321 0.6372 0.3819; neighbours 1 P at 2.04 Å, 1 Zn at 2.34 Å, 1 Li at 2.40 Å
S ×2 at 0.4827 0.1361 0.5068; neighbours 1 P at 2.04 Å, 1 Zn at 2.34 Å, 1 Li at 2.40 Å
S ×2 at 0.4822 0.1367 0.2568; neighbours 1 P at 2.04 Å, 1 Zn at 2.35 Å, 1 Li at 2.40 Å
S ×2 at 0.9772 0.1212 0.0112; neighbours 1 P at 2.05 Å, 3 Li at 2.37–2.51 Å
S ×2 at 0.9823 0.1392 0.7555; neighbours 1 P at 2.05 Å, 1 Zn at 2.34 Å, 1 Li at 2.41 Å
S ×2 at 0.9822 0.1368 0.5065; neighbours 1 P at 2.04 Å, 1 Zn at 2.34 Å, 1 Li at 2.40 Å
S ×2 at 0.9819 0.1390 0.2581; neighbours 1 P at 2.04 Å, 1 Zn at 2.33 Å, 1 Li at 2.39 Å
S ×2 at 0.7331 0.8673 0.9912; neighbours 1 P at 2.03 Å, 3 Li at 2.35–2.54 Å
S ×2 at 0.7365 0.8651 0.7410; neighbours 1 P at 2.04 Å, 1 Zn at 2.35 Å, 1 Li at 2.41 Å
S ×2 at 0.7361 0.8640 0.4916; neighbours 1 P at 2.04 Å, 1 Zn at 2.34 Å, 1 Li at 2.40 Å
S ×2 at 0.7382 0.8619 0.2417; neighbours 1 P at 2.04 Å, 1 Zn at 2.35 Å, 1 Li at 2.42 Å
S ×2 at 0.2334 0.8626 0.9906; neighbours 1 P at 2.06 Å, 1 Zn at 2.33 Å, 1 Li at 2.40 Å
S ×2 at 0.2383 0.8636 0.7399; neighbours 1 P at 2.04 Å, 1 Zn at 2.34 Å, 1 Li at 2.38 Å
S ×2 at 0.9863 0.3711 0.8638; neighbours 1 P at 2.08 Å, 1 Zn at 2.36 Å, 2 Li at 2.39–2.59 Å
S ×2 at 0.2367 0.8650 0.4912; neighbours 1 P at 2.04 Å, 1 Zn at 2.34 Å, 1 Li at 2.40 Å
S ×2 at 0.9873 0.3641 0.6158; neighbours 1 P at 2.04 Å, 1 Zn at 2.34 Å, 1 Li at 2.39 Å
S ×2 at 0.2325 0.8746 0.2426; neighbours 1 P at 2.04 Å, 1 Zn at 2.34 Å, 1 Li at 2.37 Å
S ×2 at 0.9857 0.3661 0.3671; neighbours 1 P at 2.04 Å, 1 Zn at 2.35 Å, 1 Li at 2.40 Å
S ×2 at 0.9840 0.3724 0.1166; neighbours 1 P at 2.00 Å, 2 Li at 2.35 Å
S ×2 at 0.4846 0.3646 0.8659; neighbours 1 P at 2.03 Å, 1 Zn at 2.36 Å, 1 Li at 2.39 Å
S ×2 at 0.4867 0.3648 0.6162; neighbours 1 P at 2.04 Å, 1 Zn at 2.34 Å, 1 Li at 2.40 Å
S ×2 at 0.4863 0.3650 0.3664; neighbours 1 P at 2.04 Å, 1 Zn at 2.34 Å, 1 Li at 2.40 Å
S ×2 at 0.4852 0.3587 0.1151; neighbours 1 P at 2.05 Å, 1 Zn at 2.32 Å, 1 Li at 2.42 Å
Volume 1173.9 Å³ per formula unit, formation energy -48.70 eV per formula unit

### Li2H2SO5
Space group P2_1 (No. 4), 20 atoms in the conventional cell
Cell: a = 5.424 Å, b = 4.804 Å, c = 8.094 Å, β = 107.17 °
Li ×2 at 0.4417 0.0084 0.6044; neighbours 4 O at 1.90–1.93 Å
Li ×2 at 0.3046 0.4996 0.9932; neighbours 4 O at 1.90–1.97 Å
H ×2 at 0.0058 0.3704 0.4496; neighbours 1 O at 0.97 Å
H ×2 at 0.9692 0.6133 0.3134; neighbours 1 O at 0.97 Å
S ×2 at 0.7090 0.4968 0.7922; neighbours 4 O at 1.46 Å
O ×2 at 0.5632 0.3854 0.6213; neighbours 1 S at 1.48 Å, 2 Li at 1.91 Å
O ×2 at 0.0874 0.0412 0.5920; neighbours 2 H at 0.97 Å, 1 Li at 1.90 Å
O ×2 at 0.3965 0.8763 0.0752; neighbours 1 S at 1.48 Å, 2 Li at 1.94 Å
O ×2 at 0.6769 0.8019 0.7902; neighbours 1 S at 1.48 Å, 2 Li at 1.93–1.97 Å
O ×2 at 0.9812 0.4216 0.8286; neighbours 1 S at 1.46 Å, 1 Li at 1.90 Å
Volume 100.7 Å³ per formula unit, formation energy -18.50 eV per formula unit